Relaxed crystal structures (computed, ±0.05 eV/atom)

### Ni8Mn3N9
Space group P2_1/c (No. 14), 80 atoms in the conventional cell
Cell: a = 5.441 Å, b = 9.893 Å, c = 14.634 Å, β = 90.61 °
Mn ×4 at 0.0480 0.9003 0.2656; neighbours 4 N at 1.72–1.96 Å, 1 Ni at 2.50 Å
Mn ×4 at 0.8392 0.1997 0.0843; neighbours 4 N at 1.84–2.01 Å, 3 Ni at 2.48–2.53 Å
Mn ×4 at 0.7053 0.6368 0.0776; neighbours 3 N at 1.76–1.93 Å, 1 Ni at 2.57 Å
Ni ×4 at 0.0227 0.0729 0.5667; neighbours 2 N at 1.81–1.90 Å, 2 Mn at 2.48–2.50 Å
Ni ×4 at 0.9924 0.9022 0.0696; neighbours 4 N at 1.86–2.01 Å
Ni ×4 at 0.7729 0.1134 0.2450; neighbours 5 N at 1.91–2.11 Å, 1 Mn at 2.53 Å
Ni ×4 at 0.6985 0.6344 0.2535; neighbours 5 N at 1.91–2.22 Å, 1 Mn at 2.57 Å
Ni ×4 at 0.5971 0.6500 0.4620; neighbours 4 N at 1.80–2.12 Å, 1 Mn at 2.51 Å
Ni ×4 at 0.4977 0.8842 0.3485; neighbours 4 N at 1.88–1.93 Å
Ni ×4 at 0.5426 0.8846 0.1272; neighbours 3 N at 1.82–1.88 Å
Ni ×4 at 0.1884 0.6657 0.0889; neighbours 3 N at 1.84–1.95 Å
N ×4 at 0.9570 0.5612 0.1565; neighbours 4 Ni at 1.90–2.14 Å, 2 Mn at 1.93–1.96 Å
N ×4 at 0.9809 0.7300 0.3034; neighbours 2 Mn at 1.81–1.93 Å, 2 Ni at 1.91–1.94 Å
N ×4 at 0.6759 0.8601 0.4581; neighbours 1 Mn at 1.76 Å, 3 Ni at 1.81–2.12 Å
N ×4 at 0.0948 0.0879 0.0539; neighbours 3 Ni at 1.80–1.93 Å, 1 Mn at 1.84 Å
N ×4 at 0.8307 0.9331 0.1818; neighbours 1 Mn at 1.72 Å, 3 Ni at 1.82–2.04 Å
N ×4 at 0.4592 0.5782 0.1538; neighbours 1 Mn at 1.84 Å, 4 Ni at 1.93–2.02 Å
N ×4 at 0.4656 0.6906 0.3429; neighbours 4 Ni at 1.91–1.97 Å, 1 Mn at 1.98 Å
N ×4 at 0.3201 0.8203 0.0397; neighbours 4 Ni at 1.84–2.01 Å, 1 Mn at 2.01 Å
N ×4 at 0.3493 0.9126 0.2314; neighbours 1 Mn at 1.72 Å, 3 Ni at 1.88–2.22 Å
Volume 196.9 Å³ per formula unit, formation energy 0.265 eV/atom

### Ni2MnN2
Space group P-3m1 (No. 164), 5 atoms in the conventional cell
Cell: a = 2.872 Å, c = 6.529 Å
Mn ×1 at 0.0000 0.0000 0.0000; neighbours 6 N at 2.03 Å
Ni ×2 at 0.6667 0.3333 0.6544; neighbours 3 N at 1.98 Å
N ×2 at 0.6667 0.3333 0.1785; neighbours 3 Ni at 1.98 Å, 3 Mn at 2.03 Å
Volume 46.6 Å³ per formula unit, formation energy 0.100 eV/atom
Same arrangement of atoms: Co2FeN2

### NiMnN2
Space group P6_3/mmc (No. 194), 8 atoms in the conventional cell
Cell: a = 2.610 Å, c = 11.987 Å
Mn ×2 at 0.3333 0.6667 0.2500; neighbours 6 N at 1.91 Å, 6 Mn at 2.61 Å
Ni ×2 at 0.0000 0.0000 0.0000; neighbours 2 N at 1.82 Å
N ×4 at 0.0000 0.0000 0.8482; neighbours 1 Ni at 1.82 Å, 3 Mn at 1.91 Å
Volume 35.4 Å³ per formula unit, formation energy 0.099 eV/atom

### MnN4O10
Space group Pca2_1 (No. 29), 120 atoms in the conventional cell
Cell: a = 9.370 Å, b = 15.831 Å, c = 10.038 Å
Mn ×4 at 0.6302 0.4628 0.9320; neighbours 7 O at 2.19–2.48 Å
Mn ×4 at 0.3577 0.0353 0.7569; neighbours 7 O at 2.18–2.32 Å
N ×4 at 0.2190 0.2883 0.7305; neighbours 1 O at 1.07 Å
N ×4 at 0.1986 0.7868 0.5897; neighbours 1 O at 1.07 Å
N ×4 at 0.4092 0.6139 0.9511; neighbours 3 O at 1.22–1.27 Å
N ×4 at 0.7449 0.5130 0.6951; neighbours 3 O at 1.23–1.26 Å
N ×4 at 0.4352 0.3394 0.9433; neighbours 3 O at 1.23–1.26 Å
N ×4 at 0.5762 0.8857 0.7561; neighbours 3 O at 1.21–1.27 Å
N ×4 at 0.2377 0.9766 0.0223; neighbours 3 O at 1.24 Å
N ×4 at 0.5397 0.1543 0.8486; neighbours 3 O at 1.23–1.28 Å
O ×4 at 0.4231 0.5346 0.9353; neighbours 1 N at 1.27 Å, 1 Mn at 2.25 Å
O ×4 at 0.7827 0.3580 0.9529; neighbours 1 N at 1.27 Å, 1 Mn at 2.20 Å
O ×4 at 0.5108 0.6610 0.9645; neighbours 1 N at 1.22 Å
O ×4 at 0.6954 0.5607 0.7847; neighbours 1 N at 1.26 Å, 1 Mn at 2.23 Å
O ×4 at 0.6917 0.5450 0.0979; neighbours 1 N at 1.25 Å, 1 Mn at 2.19 Å
O ×4 at 0.7296 0.4359 0.7070; neighbours 1 N at 1.23 Å, 1 Mn at 2.48 Å
O ×4 at 0.4827 0.3708 0.8366; neighbours 1 N at 1.26 Å, 1 Mn at 2.22 Å
O ×4 at 0.4856 0.3666 0.0514; neighbours 1 N at 1.26 Å, 1 Mn at 2.36 Å
O ×4 at 0.3430 0.2838 0.9411; neighbours 1 N at 1.23 Å
O ×4 at 0.5592 0.9644 0.7424; neighbours 1 N at 1.26 Å, 1 Mn at 2.20 Å
O ×4 at 0.2050 0.1395 0.7649; neighbours 1 N at 1.27 Å, 1 Mn at 2.19 Å
O ×4 at 0.4783 0.8357 0.7610; neighbours 1 N at 1.21 Å
O ×4 at 0.2956 0.9509 0.9186; neighbours 1 N at 1.24 Å, 1 Mn at 2.18 Å
O ×4 at 0.2702 0.9292 0.6224; neighbours 1 N at 1.26 Å, 1 Mn at 2.31 Å
O ×4 at 0.3138 0.0490 0.5319; neighbours 1 N at 1.25 Å, 1 Mn at 2.31 Å
O ×4 at 0.4815 0.1016 0.9239; neighbours 1 N at 1.25 Å, 1 Mn at 2.29 Å
O ×4 at 0.5041 0.1520 0.7256; neighbours 1 N at 1.28 Å, 1 Mn at 2.32 Å
O ×4 at 0.6272 0.2062 0.8881; neighbours 1 N at 1.23 Å
O ×4 at 0.1954 0.2884 0.1602; neighbours 1 N at 1.07 Å
O ×4 at 0.2607 0.7542 0.6627; neighbours 1 N at 1.07 Å
Volume 186.1 Å³ per formula unit, formation energy -0.460 eV/atom

### MnN2O6
Space group Pa-3 (No. 205), 36 atoms in the conventional cell
Cell: a = 7.586 Å
Mn ×4 at 0.5000 0.5000 0.0000; neighbours 6 O at 2.20 Å
N ×8 at 0.3268 0.1732 0.8268; neighbours 3 O at 1.25 Å
O ×24 at 0.4487 0.2827 0.8145; neighbours 1 N at 1.25 Å, 1 Mn at 2.20 Å
Volume 109.2 Å³ per formula unit, formation energy -0.707 eV/atom
Same arrangement of atoms: MgN2O6, ZnN2O6

### MnNO4
Space group Pnma (No. 62), 24 atoms in the conventional cell
Cell: a = 8.008 Å, b = 4.912 Å, c = 8.921 Å
Mn ×4 at 0.4551 0.2500 0.3207; neighbours 4 O at 1.57–1.94 Å
N ×4 at 0.5440 0.2500 0.7521; neighbours 2 O at 1.26 Å
O ×4 at 0.2852 0.2500 0.4095; neighbours 1 Mn at 1.57 Å
O ×4 at 0.6304 0.2500 0.4010; neighbours 1 Mn at 1.58 Å
O ×8 at 0.4519 0.9647 0.1707; neighbours 1 N at 1.26 Å, 1 Mn at 1.94 Å
Volume 87.7 Å³ per formula unit, formation energy -0.488 eV/atom

### MnN6O16
Space group Pc (No. 7), 46 atoms in the conventional cell
Cell: a = 8.465 Å, b = 6.230 Å, c = 15.225 Å, β = 123.53 °
Mn ×2 at 0.6786 0.7822 0.8845; neighbours 5 O at 2.03–2.35 Å, 1 N at 2.21 Å
N ×2 at 0.6088 0.4361 0.8708; neighbours 2 N at 1.33–1.40 Å, 1 Mn at 2.21 Å
N ×2 at 0.4930 0.0900 0.0857; neighbours 2 N at 1.29–1.44 Å
N ×2 at 0.6706 0.2352 0.9001; neighbours 2 O at 1.22–1.25 Å, 1 N at 1.33 Å
N ×2 at 0.4409 0.3135 0.0667; neighbours 2 O at 1.21 Å, 1 N at 1.44 Å
N ×2 at 0.4125 0.4699 0.8082; neighbours 2 O at 1.19–1.25 Å, 1 N at 1.40 Å
N ×2 at 0.6066 0.0548 0.1857; neighbours 2 O at 1.23–1.31 Å, 1 N at 1.29 Å
O ×2 at 0.8409 0.6256 0.1173; neighbours 1 O at 1.21 Å
O ×2 at 0.0061 0.7312 0.9929; neighbours 1 O at 1.21 Å, 1 Mn at 2.34 Å
O ×2 at 0.0685 0.0519 0.1788; neighbours 1 O at 1.21 Å
O ×2 at 0.0262 0.4167 0.8454; neighbours 1 O at 1.21 Å
O ×2 at 0.7415 0.7633 0.0555; neighbours 1 O at 1.21 Å, 1 Mn at 2.35 Å
O ×2 at 0.1228 0.8202 0.9838; neighbours 1 O at 1.21 Å
O ×2 at 0.9689 0.1697 0.1909; neighbours 1 O at 1.21 Å
O ×2 at 0.0777 0.2322 0.8589; neighbours 1 O at 1.21 Å
O ×2 at 0.8418 0.2102 0.9515; neighbours 1 N at 1.22 Å
O ×2 at 0.3430 0.3837 0.0953; neighbours 1 N at 1.21 Å
O ×2 at 0.5580 0.0821 0.8773; neighbours 1 N at 1.25 Å, 1 Mn at 2.10 Å
O ×2 at 0.4856 0.4061 0.0133; neighbours 1 N at 1.22 Å
O ×2 at 0.3836 0.6671 0.8074; neighbours 1 N at 1.25 Å, 1 Mn at 2.21 Å
O ×2 at 0.6515 0.8692 0.2173; neighbours 1 N at 1.23 Å
O ×2 at 0.2931 0.3376 0.7601; neighbours 1 N at 1.19 Å
O ×2 at 0.6798 0.2151 0.2517; neighbours 1 N at 1.31 Å, 1 Mn at 2.03 Å
Volume 334.6 Å³ per formula unit, formation energy -0.026 eV/atom

### MnNO4
Space group P1 (No. 1), 24 atoms in the conventional cell
Cell: a = 6.120 Å, b = 8.125 Å, c = 8.487 Å, α = 102.28 °, β = 99.15 °, γ = 111.01 °
Mn ×1 at 0.1250 0.0152 0.9086; neighbours 4 O at 1.57–1.89 Å
Mn ×1 at 0.0494 0.6238 0.4519; neighbours 3 O at 1.59 Å, 1 N at 2.19 Å
Mn ×1 at 0.2603 0.4456 0.9848; neighbours 4 O at 1.58–1.78 Å
Mn ×1 at 0.8309 0.1408 0.6990; neighbours 5 O at 1.62–2.08 Å
N ×1 at 0.6125 0.7895 0.7869; neighbours 2 O at 1.22–1.29 Å
N ×1 at 0.6798 0.9315 0.3667; neighbours 2 O at 1.17–1.43 Å
N ×1 at 0.7330 0.4115 0.2604; neighbours 1 O at 1.13 Å, 1 Mn at 2.19 Å
N ×1 at 0.3137 0.3295 0.6183; neighbours 1 O at 1.09 Å
O ×1 at 0.0719 0.0319 0.7124; neighbours 2 Mn at 1.69–1.97 Å
O ×1 at 0.0793 0.7896 0.3739; neighbours 1 Mn at 1.59 Å
O ×1 at 0.5418 0.5235 0.9974; neighbours 1 Mn at 1.58 Å
O ×1 at 0.1130 0.3740 0.7725; neighbours 2 Mn at 1.75–1.94 Å
O ×1 at 0.3226 0.9412 0.9572; neighbours 1 Mn at 1.57 Å
O ×1 at 0.9146 0.6088 0.5977; neighbours 1 Mn at 1.60 Å
O ×1 at 0.1587 0.5758 0.0857; neighbours 1 Mn at 1.58 Å
O ×1 at 0.7729 0.1167 0.4738; neighbours 1 N at 1.43 Å, 1 Mn at 1.84 Å
O ×1 at 0.8111 0.8513 0.9013; neighbours 1 N at 1.29 Å, 1 Mn at 1.89 Å
O ×1 at 0.7631 0.2989 0.1746; neighbours 1 N at 1.13 Å
O ×1 at 0.1694 0.2335 0.0355; neighbours 2 Mn at 1.77 Å
O ×1 at 0.5939 0.8781 0.6895; neighbours 1 N at 1.22 Å, 1 Mn at 2.08 Å
O ×1 at 0.6652 0.9298 0.2270; neighbours 1 N at 1.17 Å
O ×1 at 0.6781 0.2197 0.8102; neighbours 1 Mn at 1.62 Å
O ×1 at 0.5047 0.4123 0.6783; neighbours 1 N at 1.09 Å
O ×1 at 0.2349 0.5272 0.4365; neighbours 1 Mn at 1.60 Å
Volume 93.0 Å³ per formula unit, formation energy -0.545 eV/atom

Relaxed crystal structures (±1.2 kcal/mol per atom)

### Mn3SnN
Space group Pm-3m (No. 221), 5 atoms in the conventional cell
Cell: a = 4.065 Å
Mn ×3; neighbours 2 N at 2.03 Å, 8 Mn at 2.87 Å, 4 Sn at 2.87 Å
Sn ×1; neighbours 12 Mn at 2.87 Å
N ×1; neighbours 6 Mn at 2.03 Å
Volume 67.2 Å³ per formula unit, formation energy -29 kcal/mol

### Sr10MnN8
Space group C2/m (No. 12), 38 atoms in the conventional cell
Cell: a = 21.877 Å, b = 4.767 Å, c = 8.632 Å, β = 109.26 °
Sr ×4; neighbours 5 N at 2.45–3.18 Å
Sr ×4; neighbours 4 N at 2.51–2.76 Å
Sr ×4; neighbours 4 N at 2.57–2.60 Å
Sr ×4; neighbours 4 N at 2.55–2.64 Å
Sr ×4; neighbours 5 N at 2.38–3.36 Å
Mn ×2; neighbours 2 N at 1.72 Å
N ×4; neighbours 6 Sr at 2.51–3.36 Å
N ×4; neighbours 6 Sr at 2.45–3.18 Å
N ×4; neighbours 6 Sr at 2.38–3.12 Å
N ×4; neighbours 1 Mn at 1.72 Å, 4 Sr at 2.60–2.64 Å
Volume 424.9 Å³ per formula unit, formation energy -184 kcal/mol

### SrMnN2
Space group P2_1/c (No. 14), 16 atoms in the conventional cell
Cell: a = 5.914 Å, b = 7.798 Å, c = 5.545 Å, β = 114.86 °
Sr ×4; neighbours 8 N at 2.56–3.34 Å
Mn ×4; neighbours 4 N at 1.77–1.88 Å, 1 Mn at 2.40 Å
N ×4; neighbours 2 Mn at 1.85–1.88 Å, 4 Sr at 2.61–3.01 Å
N ×4; neighbours 2 Mn at 1.77 Å, 4 Sr at 2.56–3.34 Å
Volume 58.0 Å³ per formula unit, formation energy -56 kcal/mol

### Sr8Mn3N9
Space group P2_1/c (No. 14), 80 atoms in the conventional cell
Cell: a = 7.528 Å, b = 10.603 Å, c = 18.847 Å, β = 106.42 °
Sr ×4; neighbours 5 N at 2.54–2.77 Å
Sr ×4; neighbours 5 N at 2.65–2.74 Å
Sr ×4; neighbours 7 N at 2.67–2.95 Å
Sr ×4; neighbours 6 N at 2.61–2.89 Å
Sr ×4; neighbours 5 N at 2.60–2.80 Å
Sr ×4; neighbours 6 N at 2.64–2.82 Å
Sr ×4; neighbours 6 N at 2.58–3.30 Å
Sr ×4; neighbours 5 N at 2.56–2.86 Å
Mn ×4; neighbours 3 N at 1.69–1.78 Å
Mn ×4; neighbours 3 N at 1.69–1.79 Å
Mn ×4; neighbours 3 N at 1.77–1.81 Å
N ×4; neighbours 1 Mn at 1.70 Å, 5 Sr at 2.67–2.86 Å
N ×4; neighbours 1 Mn at 1.69 Å, 5 Sr at 2.67–2.77 Å
N ×4; neighbours 1 Mn at 1.79 Å, 5 Sr at 2.58–2.68 Å
N ×4; neighbours 1 Mn at 1.81 Å, 5 Sr at 2.65–2.76 Å
N ×4; neighbours 1 Mn at 1.78 Å, 5 Sr at 2.62–2.77 Å
N ×4; neighbours 1 Mn at 1.77 Å, 5 Sr at 2.54–2.86 Å
N ×4; neighbours 1 Mn at 1.69 Å, 5 Sr at 2.56–2.82 Å
N ×4; neighbours 1 Mn at 1.78 Å, 5 Sr at 2.66–2.79 Å
N ×4; neighbours 1 Mn at 1.70 Å, 5 Sr at 2.56–3.30 Å
Volume 360.7 Å³ per formula unit, formation energy -341 kcal/mol

### Sr4MnN4
Space group P-1 (No. 2), 18 atoms in the conventional cell
Cell: a = 6.173 Å, b = 6.465 Å, c = 9.255 Å, α = 108.56 °, β = 99.90 °, γ = 93.81 °
Sr ×2; neighbours 5 N at 2.53–2.81 Å
Sr ×2; neighbours 4 N at 2.53–2.80 Å
Sr ×2; neighbours 4 N at 2.41–2.92 Å
Sr ×2; neighbours 6 N at 2.63–3.30 Å
Mn ×2; neighbours 4 N at 1.79–1.83 Å
N ×2; neighbours 1 Mn at 1.83 Å, 5 Sr at 2.41–2.81 Å
N ×2; neighbours 1 Mn at 1.79 Å, 5 Sr at 2.53–3.30 Å
N ×2; neighbours 1 Mn at 1.83 Å, 5 Sr at 2.65–2.92 Å
N ×2; neighbours 1 Mn at 1.80 Å, 4 Sr at 2.48–2.64 Å
Volume 171.0 Å³ per formula unit, formation energy -128 kcal/mol

### SrMn2N2
Space group C2/m (No. 12), 30 atoms in the conventional cell
Cell: a = 7.465 Å, b = 9.578 Å, c = 5.940 Å, β = 94.28 °
Sr ×4; neighbours 8 N at 2.57–3.41 Å
Sr ×2; neighbours 6 N at 2.65–3.34 Å
Mn ×8; neighbours 3 N at 1.95–2.00 Å, 4 Mn at 2.57–2.79 Å
Mn ×4; neighbours 4 N at 2.02–2.20 Å, 2 Mn at 2.79 Å
N ×8; neighbours 3 Mn at 1.95–2.02 Å, 3 Sr at 2.57–2.75 Å
N ×4; neighbours 4 Mn at 2.00–2.20 Å, 5 Sr at 3.17–3.41 Å
Volume 70.6 Å³ per formula unit, formation energy -51 kcal/mol

### Sr5MnN4
Space group P2_1/m (No. 11), 80 atoms in the conventional cell
Cell: a = 9.783 Å, b = 15.491 Å, c = 12.685 Å, β = 108.45 °
Sr ×2; neighbours 4 N at 2.65–2.90 Å
Sr ×2; neighbours 4 N at 2.38–2.79 Å
Sr ×4; neighbours 5 N at 2.48–2.95 Å
Sr ×4; neighbours 3 N at 2.46–2.64 Å
Sr ×2; neighbours 3 N at 2.47–2.57 Å
Sr ×4; neighbours 5 N at 2.61–3.15 Å
Sr ×2; neighbours 4 N at 2.63–2.76 Å
Sr ×4; neighbours 5 N at 2.52–2.73 Å
Sr ×4; neighbours 6 N at 2.55–3.06 Å
Sr ×4; neighbours 3 N at 2.44–2.77 Å
Sr ×2; neighbours 6 N at 2.50–3.36 Å
Sr ×4; neighbours 3 N at 2.45–2.63 Å
Sr ×2; neighbours 4 N at 2.55–2.71 Å
Mn ×4; neighbours 2 N at 1.68–1.71 Å
Mn ×2; neighbours 1 N at 1.82 Å
Mn ×2; neighbours 3 N at 1.67–1.72 Å
N ×2; neighbours 6 Sr at 2.46–2.87 Å
N ×2; neighbours 1 Mn at 1.72 Å, 5 Sr at 2.76–3.36 Å
N ×4; neighbours 6 Sr at 2.44–2.75 Å
N ×4; neighbours 6 Sr at 2.45–3.15 Å
N ×4; neighbours 1 Mn at 1.71 Å, 5 Sr at 2.58–3.06 Å
N ×4; neighbours 1 Mn at 1.67 Å, 4 Sr at 2.62–2.85 Å
N ×4; neighbours 1 Mn at 1.68 Å, 5 Sr at 2.57–3.10 Å
N ×2; neighbours 6 Sr at 2.38–2.64 Å
N ×4; neighbours 6 Sr at 2.53–2.90 Å
N ×2; neighbours 1 Mn at 1.82 Å, 4 Sr at 2.67–2.77 Å
Volume 227.9 Å³ per formula unit, formation energy -113 kcal/mol

### SrMn4N4
Space group Fm-3 (No. 202), 108 atoms in the conventional cell
Cell: a = 10.837 Å
Sr ×8; neighbours 12 N at 3.02 Å
Sr ×4; neighbours 12 N at 2.86 Å
Mn ×48; neighbours 4 N at 1.92–2.02 Å, 1 Mn at 2.57 Å
N ×48; neighbours 4 Mn at 1.92–2.02 Å, 3 Sr at 2.86–3.02 Å
Volume 106.1 Å³ per formula unit, formation energy -79 kcal/mol